## Crystal structures (calculated, from a machine-learned potential, ±0.03 eV/atom)

CoNi2S4
Space group Fd-3m (No. 227), 56 atoms in the conventional cell
Cell: a = 9.392 Å
Co ×8; neighbours 4 S at 2.15 Å
Ni ×16; neighbours 6 S at 2.28 Å
S ×32; neighbours 1 Co at 2.15 Å, 3 Ni at 2.28 Å
Volume 103.6 Å³ per formula unit, formation energy -0.469 eV/atom

MgSnAsO5
Space group P2_1/m (No. 11), 32 atoms in the conventional cell
Cell: a = 8.926 Å, b = 6.175 Å, c = 9.005 Å, β = 114.72 °
Mg ×2; neighbours 4 O at 1.86–2.02 Å
Mg ×2; neighbours 5 O at 1.95–2.45 Å
Sn ×2; neighbours 6 O at 2.03–2.15 Å
Sn ×2; neighbours 6 O at 1.97–2.16 Å
As ×2; neighbours 3 O at 1.68–1.83 Å
As ×2; neighbours 4 O at 1.62–1.69 Å
O ×2; neighbours 1 Mg at 2.00 Å, 2 Sn at 2.04 Å
O ×2; neighbours 1 As at 1.69 Å, 2 Sn at 2.16 Å
O ×2; neighbours 1 As at 1.68 Å, 1 Mg at 1.95 Å
O ×2; neighbours 1 As at 1.62 Å, 1 Mg at 1.86 Å
O ×4; neighbours 1 As at 1.83 Å, 1 Mg at 2.04 Å, 1 Sn at 2.04 Å
O ×4; neighbours 1 As at 1.69 Å, 1 Mg at 2.02 Å, 1 Sn at 2.15 Å
O ×2; neighbours 1 Mg at 2.00 Å, 2 Sn at 2.03 Å
O ×2; neighbours 2 Sn at 1.97 Å, 1 Mg at 2.45 Å
Volume 112.7 Å³ per formula unit, formation energy -1.972 eV/atom